## Relaxed crystal structure (calculated, machine-learned potential, ±0.03 eV/atom)

BaSrCu2Y4O10
Space group Pmc2_1 (No. 26), 36 atoms in the conventional cell
Cell: a = 5.613 Å, b = 7.078 Å, c = 12.050 Å
Ba ×2 at 0.0000 0.3188 0.4060; neighbours 11 O at 2.55–3.20 Å
Sr ×2 at 0.5000 0.1691 0.5913; neighbours 11 O at 2.51–3.29 Å
Y ×2 at 0.0000 0.1346 0.7881; neighbours 7 O at 2.29–2.34 Å
Y ×2 at 0.5000 0.3674 0.2118; neighbours 7 O at 2.29–2.34 Å
Y ×2 at 0.0000 0.8549 0.5742; neighbours 7 O at 2.27–2.35 Å
Y ×2 at 0.5000 0.6458 0.4269; neighbours 7 O at 2.27–2.36 Å
Cu ×2 at 0.0000 0.5368 0.1597; neighbours 5 O at 1.96–2.18 Å
Cu ×2 at 0.5000 0.9650 0.8392; neighbours 5 O at 1.96–2.20 Å
O ×2 at 0.0000 0.1724 0.5995; neighbours 1 Cu at 2.18 Å, 2 Y at 2.27–2.29 Å, 1 Ba at 2.55 Å, 2 Sr at 2.81 Å
O ×2 at 0.5000 0.3258 0.4044; neighbours 1 Cu at 2.20 Å, 2 Y at 2.28–2.34 Å, 1 Sr at 2.51 Å, 2 Ba at 2.81 Å
O ×4 at 0.2573 0.8988 0.7249; neighbours 1 Cu at 1.99 Å, 3 Y at 2.33 Å, 1 Sr at 2.85 Å, 1 Ba at 3.04 Å
O ×4 at 0.7526 0.6066 0.2727; neighbours 1 Cu at 2.01 Å, 3 Y at 2.31–2.35 Å, 1 Ba at 2.94 Å, 1 Sr at 3.05 Å
O ×4 at 0.7421 0.0817 0.9343; neighbours 1 Cu at 1.96 Å, 3 Y at 2.27–2.36 Å, 1 Sr at 2.93 Å, 1 Ba at 3.20 Å
O ×4 at 0.2427 0.4147 0.0675; neighbours 1 Cu at 1.96 Å, 3 Y at 2.27–2.35 Å, 1 Ba at 3.03 Å, 1 Sr at 3.29 Å
Volume 239.4 Å³ per formula unit, formation energy -3.086 eV/atom

---

## Relaxed crystal structures (±0.03 eV per atom)

### BaCuTaO5
Space group P4mm (No. 99), 8 atoms in the conventional cell
Cell: a = 3.776 Å, c = 8.640 Å
Ba ×1; neighbours 12 O at 2.65–3.63 Å
Ta ×1; neighbours 5 O at 1.85–1.92 Å
Cu ×1; neighbours 4 O at 1.92 Å
O ×2; neighbours 2 Ta at 1.92 Å, 2 Ba at 3.63 Å
O ×2; neighbours 2 Cu at 1.92 Å, 2 Ba at 2.65 Å
O ×1; neighbours 1 Ta at 1.85 Å, 4 Ba at 2.81 Å
Volume 123.2 Å³ per formula unit, formation energy -17.13 eV per formula unit

### BaCuTe2O7
Space group Ama2 (No. 40), 44 atoms in the conventional cell
Cell: a = 5.476 Å, b = 15.365 Å, c = 7.187 Å
Ba ×4; neighbours 12 O at 2.74–3.62 Å
Cu ×4; neighbours 5 O at 1.94–2.28 Å
Te ×4; neighbours 6 O at 1.88–1.98 Å
Te ×4; neighbours 4 O at 1.85–2.15 Å
O ×4; neighbours 2 Te at 1.90–2.15 Å, 1 Cu at 2.28 Å
O ×8; neighbours 1 Te at 1.88 Å, 1 Cu at 1.94 Å, 2 Ba at 2.74–2.81 Å
O ×4; neighbours 2 Te at 1.98 Å, 2 Ba at 3.62 Å
O ×8; neighbours 1 Te at 1.85 Å, 1 Cu at 1.97 Å, 2 Ba at 2.79–2.98 Å
O ×4; neighbours 2 Te at 1.94–2.04 Å, 2 Ba at 2.97 Å
Volume 151.2 Å³ per formula unit, formation energy -17.86 eV per formula unit

### Ba2CuTeO6
Space group I4/mmm (No. 139), 20 atoms in the conventional cell
Cell: a = 5.574 Å, c = 8.593 Å
Ba ×4; neighbours 12 O at 2.80–2.92 Å
Cu ×2; neighbours 6 O at 2.00–2.40 Å
Te ×2; neighbours 6 O at 1.90–1.94 Å
O ×8; neighbours 1 Te at 1.94 Å, 1 Cu at 2.00 Å, 4 Ba at 2.92 Å
O ×4; neighbours 1 Te at 1.90 Å, 1 Cu at 2.40 Å, 4 Ba at 2.80 Å
Volume 133.5 Å³ per formula unit, formation energy -21.08 eV per formula unit

### Ba2CuTeO2
Space group P4/mmm (No. 123), 6 atoms in the conventional cell
Cell: a = 4.087 Å, c = 7.698 Å
Ba ×2; neighbours 4 O at 2.71 Å, 4 Te at 3.56 Å
Cu ×1; neighbours 4 O at 2.04 Å
Te ×1; neighbours 8 Ba at 3.56 Å
O ×2; neighbours 2 Cu at 2.04 Å, 4 Ba at 2.71 Å
Volume 128.6 Å³ per formula unit, formation energy -11.89 eV per formula unit